## Relaxed crystal structures (computed, machine-learned potential, ±0.03 eV per atom)

### Li5Cr2V5O12
Space group C2 (No. 5), 48 atoms in the conventional cell
Cell: a = 5.009 Å, b = 8.777 Å, c = 9.673 Å, β = 101.01 °
Li ×4 at 0.7433 0.5865 0.2592; neighbours 6 O at 2.01–2.25 Å
Li ×4 at 0.2463 0.9184 0.7412; neighbours 6 O at 2.00–2.18 Å
Li ×2 at 0.5000 0.5816 0.5000; neighbours 6 O at 2.05–2.10 Å
V ×4 at 0.7493 0.7476 0.7462; neighbours 6 O at 2.02–2.07 Å
V ×2 at 0.0000 0.5749 0.0000; neighbours 6 O at 2.06 Å, 2 V at 2.85 Å
V ×2 at 0.5000 0.9218 0.5000; neighbours 6 O at 2.01–2.04 Å
V ×2 at 0.0000 0.9205 0.0000; neighbours 6 O at 2.06–2.07 Å, 2 V at 2.85 Å
Cr ×2 at 0.0000 0.7510 0.5000; neighbours 6 O at 1.99–2.02 Å
Cr ×2 at 0.5000 0.7477 0.0000; neighbours 6 O at 1.99 Å
O ×4 at 0.8721 0.9078 0.6224; neighbours 1 Cr at 2.00 Å, 3 Li at 2.00–2.10 Å, 2 V at 2.01 Å
O ×4 at 0.8752 0.7477 0.1194; neighbours 1 Cr at 2.01 Å, 3 V at 2.07 Å, 2 Li at 2.15–2.18 Å
O ×4 at 0.8826 0.5907 0.6211; neighbours 1 Cr at 1.99 Å, 3 Li at 2.01–2.10 Å, 2 V at 2.03–2.04 Å
O ×4 at 0.3812 0.9050 0.1243; neighbours 1 Cr at 1.99 Å, 3 V at 2.05–2.07 Å, 2 Li at 2.06–2.25 Å
O ×4 at 0.3765 0.7579 0.6195; neighbours 2 V at 2.02–2.03 Å, 1 Cr at 2.02 Å, 3 Li at 2.02–2.09 Å
O ×4 at 0.3817 0.5896 0.1252; neighbours 1 Cr at 2.00 Å, 2 Li at 2.02–2.16 Å, 3 V at 2.05–2.07 Å
Volume 208.7 Å³ per formula unit, formation energy -57.85 eV per formula unit

### Li2Cr2VO6
Space group Cmce (No. 64), 44 atoms in the conventional cell
Cell: a = 8.776 Å, b = 4.981 Å, c = 9.954 Å
Li ×8 at 0.7500 0.8973 0.2500; neighbours 4 O at 1.97–2.06 Å
V ×4 at 0.0000 0.0000 0.0000; neighbours 6 O at 1.85–2.01 Å
Cr ×8 at 0.6654 0.5000 0.5000; neighbours 6 O at 1.97–1.99 Å
O ×8 at 0.5000 0.1854 0.0980; neighbours 1 V at 1.85 Å, 2 Cr at 1.98 Å
O ×16 at 0.6705 0.8373 0.6072; neighbours 2 Cr at 1.97–1.99 Å, 2 Li at 1.97–2.06 Å, 1 V at 2.01 Å
Volume 108.8 Å³ per formula unit, formation energy -25.87 eV per formula unit

### Li2Cr3VO8
Space group P1 (No. 1), 28 atoms in the conventional cell
Cell: a = 5.129 Å, b = 7.629 Å, c = 7.632 Å, α = 94.76 °, β = 95.12 °, γ = 108.92 °
Li ×1 at 0.0112 0.9960 0.9874; neighbours 6 O at 1.99–2.29 Å
Li ×1 at 0.2407 0.2269 0.7452; neighbours 6 O at 1.97–2.34 Å
Li ×1 at 0.5019 0.5111 0.5277; neighbours 6 O at 1.92–2.36 Å
Li ×1 at 0.7864 0.7764 0.2702; neighbours 6 O at 1.97–2.33 Å
V ×1 at 0.9039 0.4187 0.3074; neighbours 6 O at 1.77–2.20 Å
V ×1 at 0.2364 0.6781 0.0599; neighbours 6 O at 1.78–2.09 Å
Cr ×1 at 0.7908 0.3166 0.9362; neighbours 6 O at 1.94–2.02 Å
Cr ×1 at 0.6983 0.1814 0.5653; neighbours 6 O at 1.94–2.05 Å
Cr ×1 at 0.5415 0.0626 0.1871; neighbours 6 O at 1.92–2.01 Å
Cr ×1 at 0.0470 0.5715 0.6846; neighbours 6 O at 1.94–2.02 Å
Cr ×1 at 0.4505 0.9321 0.8083; neighbours 6 O at 1.93–2.05 Å
Cr ×1 at 0.3029 0.8181 0.4361; neighbours 6 O at 1.94–2.03 Å
O ×1 at 0.4262 0.1458 0.9652; neighbours 3 Cr at 1.95–1.99 Å, 2 Li at 2.09 Å
O ×1 at 0.3285 0.0304 0.6039; neighbours 3 Cr at 1.93–1.94 Å, 1 Li at 1.97 Å
O ×1 at 0.6753 0.3976 0.7164; neighbours 3 Cr at 1.94–1.99 Å, 2 Li at 2.02–2.23 Å
O ×1 at 0.5673 0.2877 0.3499; neighbours 1 V at 1.77 Å, 2 Cr at 2.00–2.05 Å, 1 Li at 2.22 Å
O ×1 at 0.0813 0.7767 0.8660; neighbours 1 V at 1.94 Å, 2 Cr at 1.95–1.99 Å, 1 Li at 1.99 Å
O ×1 at 0.9189 0.6413 0.4578; neighbours 1 V at 1.94 Å, 2 Cr at 1.97–2.02 Å, 2 Li at 2.02–2.18 Å
O ×1 at 0.8365 0.5350 0.1147; neighbours 2 V at 1.84–2.09 Å, 1 Cr at 2.00 Å, 1 Li at 2.21 Å
O ×1 at 0.8294 0.1070 0.7864; neighbours 3 Cr at 1.96–2.00 Å, 2 Li at 2.07–2.10 Å
O ×1 at 0.1737 0.8891 0.2054; neighbours 2 Cr at 1.95–2.00 Å, 1 V at 2.01 Å, 2 Li at 2.02–2.13 Å
O ×1 at 0.1796 0.4784 0.9048; neighbours 1 V at 1.78 Å, 2 Cr at 2.02 Å, 1 Li at 2.31 Å
O ×1 at 0.0685 0.3613 0.5168; neighbours 1 V at 1.89 Å, 2 Cr at 2.01–2.04 Å, 2 Li at 2.14–2.34 Å
O ×1 at 0.9245 0.2285 0.1558; neighbours 1 V at 1.82 Å, 2 Cr at 2.00 Å, 1 Li at 2.29 Å
O ×1 at 0.4175 0.7171 0.6424; neighbours 1 Li at 1.92 Å, 3 Cr at 1.94 Å
O ×1 at 0.3188 0.6021 0.2687; neighbours 2 V at 1.80–2.20 Å, 1 Cr at 2.03 Å, 2 Li at 2.33–2.36 Å
O ×1 at 0.6699 0.9702 0.3932; neighbours 3 Cr at 1.92–1.95 Å, 1 Li at 1.97 Å
O ×1 at 0.5728 0.8422 0.0373; neighbours 1 V at 1.81 Å, 2 Cr at 2.01–2.05 Å, 2 Li at 2.18–2.26 Å
Volume 139.7 Å³ per formula unit, formation energy -32.27 eV per formula unit

### Li2Cr2V3O12
Space group P2_1/c (No. 14), 76 atoms in the conventional cell
Cell: a = 8.956 Å, b = 8.870 Å, c = 15.280 Å, β = 125.88 °
Li ×4 at 0.5285 0.2747 0.3076; neighbours 4 O at 1.92–2.02 Å
Li ×4 at 0.0891 0.7751 0.3122; neighbours 4 O at 1.91–2.05 Å
V ×4 at 0.9675 0.2518 0.5004; neighbours 4 O at 1.66–1.73 Å
V ×4 at 0.4621 0.6028 0.3594; neighbours 4 O at 1.68–1.76 Å
V ×4 at 0.2539 0.1055 0.3563; neighbours 4 O at 1.67–1.77 Å
Cr ×4 at 0.6330 0.9734 0.3812; neighbours 6 O at 1.93–1.98 Å
Cr ×4 at 0.1218 0.4731 0.3779; neighbours 6 O at 1.83–1.96 Å
O ×4 at 0.6433 0.5464 0.4817; neighbours 1 V at 1.68 Å, 1 Cr at 1.94 Å
O ×4 at 0.3221 0.0451 0.4778; neighbours 1 V at 1.67 Å, 1 Cr at 1.95 Å
O ×4 at 0.0087 0.3766 0.4304; neighbours 1 V at 1.72 Å, 1 Cr at 1.83 Å
O ×4 at 0.8613 0.8717 0.4332; neighbours 1 V at 1.66 Å, 1 Cr at 1.93 Å
O ×4 at 0.7593 0.1655 0.4101; neighbours 1 V at 1.72 Å, 1 Cr at 1.95 Å, 1 Li at 1.97 Å
O ×4 at 0.0466 0.6603 0.4035; neighbours 1 V at 1.73 Å, 1 Cr at 1.92 Å, 1 Li at 1.94 Å
O ×4 at 0.4228 0.1020 0.3363; neighbours 1 V at 1.71 Å, 1 Cr at 1.95 Å, 1 Li at 1.98 Å
O ×4 at 0.2540 0.6015 0.3467; neighbours 1 V at 1.76 Å, 1 Cr at 1.89 Å, 1 Li at 1.98 Å
O ×4 at 0.4953 0.7803 0.3322; neighbours 1 V at 1.70 Å, 1 Cr at 1.98 Å, 1 Li at 2.02 Å
O ×4 at 0.1679 0.2829 0.3324; neighbours 1 V at 1.70 Å, 1 Cr at 1.96 Å, 1 Li at 2.05 Å
O ×4 at 0.0816 0.9758 0.2644; neighbours 1 V at 1.77 Å, 1 Cr at 1.84 Å, 1 Li at 1.91 Å
O ×4 at 0.4396 0.4777 0.2671; neighbours 1 V at 1.71 Å, 1 Li at 1.92 Å, 1 Cr at 1.96 Å
Volume 245.9 Å³ per formula unit, formation energy -43.81 eV per formula unit

### Li2CrV3O8
Space group C2/c (No. 15), 56 atoms in the conventional cell
Cell: a = 9.978 Å, b = 5.871 Å, c = 9.974 Å, β = 107.14 °
Li ×8 at 0.4375 0.7449 0.5623; neighbours 4 O at 1.95 Å
V ×8 at 0.2483 0.4985 0.7540; neighbours 6 O at 1.84–2.00 Å, 1 V at 2.86 Å
V ×4 at 0.2500 0.2500 0.5000; neighbours 6 O at 1.96–2.05 Å, 2 V at 2.86 Å
Cr ×4 at 0.0000 0.7501 0.7500; neighbours 6 O at 1.97–2.00 Å
O ×8 at 0.6416 0.7458 0.6350; neighbours 1 Li at 1.95 Å, 3 V at 1.96–2.00 Å
O ×8 at 0.8633 0.7485 0.8583; neighbours 1 Li at 1.95 Å, 2 V at 1.96–1.98 Å, 1 Cr at 1.97 Å
O ×8 at 0.3665 0.4726 0.6332; neighbours 2 V at 1.92–1.98 Å, 1 Li at 1.96 Å, 1 Cr at 1.98 Å
O ×8 at 0.3701 0.9837 0.1359; neighbours 2 V at 1.84–2.05 Å, 1 Li at 1.95 Å, 1 Cr at 2.00 Å
Volume 139.6 Å³ per formula unit, formation energy -34.79 eV per formula unit

### Li2Cr2VO6
Space group C2/m (No. 12), 66 atoms in the conventional cell
Cell: a = 12.599 Å, b = 8.733 Å, c = 5.881 Å, β = 104.63 °
Li ×8 at 0.1644 0.8333 0.8198; neighbours 6 O at 2.05–2.21 Å
Li ×4 at 0.0000 0.3317 0.5000; neighbours 6 O at 2.10–2.15 Å
V ×4 at 0.0000 0.3385 0.0000; neighbours 6 O at 1.88–1.97 Å, 1 V at 2.82 Å
V ×2 at 0.0000 0.0000 0.0000; neighbours 6 O at 1.85–1.99 Å
Cr ×8 at 0.6655 0.3358 0.3361; neighbours 6 O at 1.94–2.02 Å
Cr ×4 at 0.1648 0.5000 0.3393; neighbours 6 O at 1.93–2.03 Å
O ×4 at 0.0043 0.5000 0.2351; neighbours 1 Cr at 1.96 Å, 2 V at 1.97 Å, 2 Li at 2.15 Å
O ×8 at 0.1719 0.6718 0.5618; neighbours 3 Cr at 1.94–1.98 Å, 2 Li at 2.09 Å
O ×8 at 0.1542 0.6698 0.0991; neighbours 1 V at 1.88 Å, 2 Cr at 1.99–2.03 Å, 2 Li at 2.20 Å
O ×4 at 0.3233 0.5000 0.4297; neighbours 3 Cr at 1.93–1.97 Å, 2 Li at 2.10 Å
O ×4 at 0.3483 0.5000 0.9112; neighbours 1 V at 1.85 Å, 2 Cr at 2.02 Å, 2 Li at 2.19 Å
O ×8 at 0.0024 0.1711 0.2243; neighbours 2 V at 1.96–1.99 Å, 1 Cr at 1.99 Å, 2 Li at 2.05–2.15 Å
Volume 104.4 Å³ per formula unit, formation energy -26.23 eV per formula unit

* * *

## Crystal structures of Cr2VO6 (±1.4 kcal/mol)

a) P4_2/mnm, 85.9 Å³ per formula unit, relative energy 0.7 kcal/mol
   V: 6 O at 1.86–1.91 Å
   Cr: 6 O at 1.90–1.93 Å
   O: 1 V at 1.86–1.91 Å, 2 Cr at 1.90–1.93 Å

b) P2_1/c, 92.1 Å³ per formula unit, relative energy 5.0 kcal/mol
   V: 6 O at 1.70–2.25 Å, 1 Cr at 2.74 Å
   Cr: 6 O at 1.78–2.14 Å, 0 to 1 V at 2.74 Å
   O: 1 to 3 Cr at 1.78–2.14 Å, 0 to 2 V at 1.70–2.25 Å

c) P2_1/c, 85.1 Å³ per formula unit, relative energy 0.0 kcal/mol
   V: 6 O at 1.76–2.09 Å
   Cr: 6 O at 1.78–2.01 Å
   O: 1 V at 1.76–2.09 Å, 2 Cr at 1.78–2.01 Å

* * *

## Crystal structures of MgCr2Fe3VP6O24 (±20 kJ/mol)

1) P1, 433.6 Å³ per formula unit, energy above the lowest 37.0 kJ/mol
   Mg: 6 O at 2.00–2.46 Å
   V: 6 O at 1.89–2.10 Å
   Cr: 6 O at 1.99–2.43 Å
   Fe: 6 O at 1.90–2.59 Å
   P: 4 O at 1.48–1.59 Å
   O: 1 P at 1.48–1.59 Å, 0 to 1 Fe at 1.90–2.59 Å, 0 to 1 Mg at 2.00–2.46 Å, 0 to 1 Cr at 1.99–2.43 Å, 0 to 1 V at 1.89–2.10 Å
2) P1, 430.3 Å³ per formula unit, energy above the lowest 151.4 kJ/mol
   Mg: 6 O at 2.03 Å
   V: 6 O at 1.90–2.07 Å
   Cr: 6 O at 2.02–2.06 Å
   Fe: 6 O at 1.89–2.12 Å
   P: 4 O at 1.50–1.56 Å
   O: 1 P at 1.50–1.56 Å, 0 to 1 Fe at 1.89–2.12 Å, 0 to 1 Cr at 2.02–2.06 Å, 0 to 1 V at 1.90–2.07 Å, 0 to 1 Mg at 2.03 Å
3) P1, 447.9 Å³ per formula unit, energy above the lowest 162.2 kJ/mol
   Mg: 6 O at 1.95–2.14 Å
   V: 6 O at 1.84–2.10 Å
   Cr: 6 O at 2.08–2.43 Å
   Fe: 6 O at 1.89–2.18 Å, 0 to 1 Fe at 2.43 Å
   P: 4 O at 1.50–1.56 Å
   O: 1 P at 1.50–1.56 Å, 0 to 2 Fe at 1.89–2.18 Å, 0 to 1 Mg at 1.95–2.14 Å, 0 to 1 Cr at 2.08–2.43 Å, 0 to 1 V at 1.84–2.10 Å
4) P1, 448.2 Å³ per formula unit, energy above the lowest 158.9 kJ/mol
   Mg: 6 O at 1.97–2.21 Å
   V: 6 O at 1.81–2.09 Å
   Cr: 6 O at 2.08–2.47 Å
   Fe: 6 O at 1.89–2.18 Å, 0 to 1 Fe at 2.42 Å
   P: 4 O at 1.50–1.57 Å
   O: 1 P at 1.50–1.57 Å, 0 to 2 Fe at 1.89–2.18 Å, 0 to 1 Cr at 2.08–2.47 Å, 0 to 1 V at 1.81–2.09 Å, 0 to 1 Mg at 1.97–2.21 Å
5) P1, 456.1 Å³ per formula unit, energy above the lowest 166.7 kJ/mol
   Mg: 6 O at 1.94–2.28 Å
   V: 6 O at 1.92–1.95 Å, 1 Fe at 2.60 Å
   Cr: 6 O at 2.06–2.50 Å
   Fe: 6 O at 1.88–2.31 Å, 0 to 1 V at 2.60 Å
   P: 4 O at 1.50–1.58 Å
   O: 1 P at 1.50–1.58 Å, 0 to 1 V at 1.92–1.95 Å, 0 to 1 Fe at 1.88–2.31 Å, 0 to 1 Cr at 2.06–2.50 Å, 0 to 1 Mg at 1.94–2.28 Å
6) P1, 439.7 Å³ per formula unit, energy above the lowest 0.0 kJ/mol
   Mg: 6 O at 2.04–2.27 Å
   V: 6 O at 1.91–2.08 Å
   Cr: 6 O at 2.06–2.48 Å
   Fe: 6 O at 1.86–2.39 Å
   P: 4 O at 1.49–1.58 Å
   O: 1 P at 1.49–1.58 Å, 0 to 1 Fe at 1.86–2.39 Å, 0 to 1 Cr at 2.06–2.48 Å, 0 to 1 V at 1.91–2.08 Å, 0 to 1 Mg at 2.04–2.27 Å
7) P1, 439.2 Å³ per formula unit, energy above the lowest 131.4 kJ/mol
   Mg: 6 O at 2.01–2.25 Å
   V: 6 O at 1.92–2.06 Å, 1 Fe at 2.46 Å
   Cr: 6 O at 2.00–2.40 Å
   Fe: 6 O at 1.89–2.26 Å, 0 to 1 V at 2.46 Å
   P: 4 O at 1.50–1.57 Å
   O: 1 P at 1.50–1.57 Å, 0 to 1 Fe at 1.89–2.26 Å, 0 to 1 Mg at 2.01–2.25 Å, 0 to 1 Cr at 2.00–2.40 Å, 0 to 1 V at 1.92–2.06 Å
8) P1, 438.7 Å³ per formula unit, energy above the lowest 153.1 kJ/mol
   Mg: 6 O at 1.97–2.07 Å
   V: 6 O at 1.90–2.04 Å
   Cr: 6 O at 2.00–2.41 Å
   Fe: 6 O at 1.89–2.29 Å
   P: 4 O at 1.50–1.56 Å
   O: 1 P at 1.50–1.56 Å, 0 to 1 Mg at 1.97–2.07 Å, 0 to 1 Fe at 1.89–2.29 Å, 0 to 1 Cr at 2.00–2.41 Å, 0 to 1 V at 1.90–2.04 Å

* * *

## Crystal structures of Li4CrV3O8 (±10 kJ/mol)

1) P2/m, 140.4 Å³ per formula unit, relative energy 0.9 kJ/mol; a = 5.034 Å, b = 5.812 Å, c = 5.086 Å, β = 109.3 °
   Li: 6 O at 2.10–2.14 Å
   V: 6 O at 2.01 Å
   Cr: 6 O at 1.99 Å
   O: 0 to 1 Cr at 1.99 Å, 2 to 3 V at 2.01 Å, 3 Li at 2.10–2.14 Å
2) P-1, 140.4 Å³ per formula unit, relative energy 0.0 kJ/mol; a = 5.083 Å, b = 7.686 Å, c = 7.688 Å, α = 81.9 °, β = 83.8 °, γ = 71.2 °
   Li: 6 O at 2.09–2.16 Å
   V: 6 O at 2.01 Å
   Cr: 6 O at 1.99 Å
   O: 1 to 3 V at 2.01 Å, 3 Li at 2.09–2.16 Å, 0 to 2 Cr at 1.99 Å
3) R-3m, 140.4 Å³ per formula unit, relative energy 1.1 kJ/mol; a = 5.812 Å, c = 14.397 Å
   Li: 6 O at 2.11–2.13 Å
   V: 6 O at 2.01 Å
   Cr: 6 O at 2.00 Å
   O: 2 to 3 V at 2.01 Å, 3 Li at 2.11–2.13 Å, 0 to 1 Cr at 2.00 Å